# Isostructural E3Ga5, E = Dy, Ho, Er, Tm and Lu, Pnma (No. 62) (calculated, ±0.05 eV/atom)

- Dy3Ga5: a 11.339 Å, b 9.611 Å, c 6.046 Å, volume per formula unit 164.7 Å³, E–Ga distance 2.82 Å, formation energy from the elements -0.748 eV/atom
- Ho3Ga5: a 11.298 Å, b 9.571 Å, c 6.022 Å, volume per formula unit 162.8 Å³, E–Ga distance 2.81 Å, formation energy from the elements -0.748 eV/atom
- Er3Ga5: a 11.269 Å, b 9.547 Å, c 5.987 Å, volume per formula unit 161.0 Å³, E–Ga distance 2.80 Å, formation energy from the elements -0.741 eV/atom
- Tm3Ga5: a 11.220 Å, b 9.531 Å, c 5.968 Å, volume per formula unit 159.6 Å³, E–Ga distance 2.79 Å, formation energy from the elements -0.722 eV/atom
- Lu3Ga5: a 11.115 Å, b 9.483 Å, c 5.934 Å, volume per formula unit 156.4 Å³, E–Ga distance 2.77 Å, formation energy from the elements -0.681 eV/atom

* * *

# Relaxed crystal structures (±5 kJ/mol per atom)

ZrV2Ga4
Space group I4/mmm (No. 139), 14 atoms in the conventional cell
Cell: a = 6.445 Å, c = 5.193 Å
Zr ×2 at 0.5000 0.5000 0.5000; neighbours 12 Ga at 2.76–3.16 Å, 8 V at 3.47 Å
V ×4 at 0.5000 0.0000 0.7500; neighbours 2 V at 2.60 Å, 8 Ga at 2.67 Å, 4 Zr at 3.47 Å
Ga ×8 at 0.8027 0.8027 0.5000; neighbours 4 Ga at 2.54–2.77 Å, 4 V at 2.67 Å, 3 Zr at 2.76–3.16 Å
Volume 107.8 Å³ per formula unit, formation energy -319 kJ/mol
Same arrangement of atoms: ErMo2Al4, LuTi2Ga4, ScTi2Ga4, HfV2Ga4

W2Ga5
Space group P4/mbm (No. 127), 14 atoms in the conventional cell
Cell: a = 9.063 Å, c = 2.716 Å
Ga ×2 at 0.0000 0.5000 0.0000; neighbours 4 W at 2.67 Å, 6 Ga at 2.72–2.77 Å
Ga ×8 at 0.0586 0.1995 0.0000; neighbours 5 Ga at 2.66–2.77 Å, 4 W at 2.74–2.78 Å
W ×4 at 0.1795 0.6795 0.5000; neighbours 10 Ga at 2.67–2.78 Å, 2 W at 2.72 Å
Volume 111.6 Å³ per formula unit, formation energy 10 kJ/mol
Same arrangement of atoms: Ag2Hg5

YGa3
Space group Pm-3m (No. 221), 4 atoms in the conventional cell
Cell: a = 4.225 Å
Y ×1 at 0.0000 0.0000 0.0000; neighbours 12 Ga at 2.99 Å, 6 Y at 4.23 Å
Ga ×3 at 0.0000 0.5000 0.5000; neighbours 8 Ga at 2.99 Å, 4 Y at 2.99 Å
Volume 75.4 Å³ per formula unit, formation energy -227 kJ/mol
Same arrangement of atoms: YPt3, TmAl3, PrTl3, LaRh3

YGa2
Space group P6/mmm (No. 191), 3 atoms in the conventional cell
Cell: a = 4.181 Å, c = 4.068 Å
Y ×1 at 0.0000 0.0000 0.0000; neighbours 12 Ga at 3.16 Å, 8 Y at 4.07–4.18 Å
Ga ×2 at 0.3333 0.6667 0.5000; neighbours 3 Ga at 2.41 Å, 6 Y at 3.16 Å
Volume 61.6 Å³ per formula unit, formation energy -217 kJ/mol
Same arrangement of atoms: DyGa2, UGa2, GdGa2, ErSi2

* * *

# Isostructural R3Ga2, R = Tb, Dy, Ho, Er, Tm and Lu, I4/mcm (No. 140) (±0.05 eV/atom)

compound,a (Å),c (Å),volume per formula unit (Å³),R–Ga distance (Å),energy of formation (eV/atom)
Tb3Ga2,11.540,14.916,124.2,2.93,-0.604
Dy3Ga2,11.469,14.835,122.0,2.91,-0.617
Ho3Ga2,11.423,14.742,120.2,2.89,-0.626
Er3Ga2,11.378,14.690,118.9,2.88,-0.623
Tm3Ga2,11.338,14.648,117.7,2.87,-0.619
Lu3Ga2,11.265,14.496,115.0,2.84,-0.607

* * *

# Isostructural TGa3, T = Nd, Tb, Ho and Lu, Pm-3m (No. 221) (±1.2 kcal/mol per atom)

| compound | a (Å) | formation energy from the elements (kcal/mol) |
| --- | --- | --- |
| NdGa3 | 4.308 | −56 |
| TbGa3 | 4.223 | −57 |
| HoGa3 | 4.200 | −57 |
| LuGa3 | 4.158 | −51 |

* * *

# AXGa, space group C2/m: formation energy in kJ/mol (±5 kJ/mol per atom)

A \ X,Cu,Ag,Au
Eu,-99,-118,-193
Tb,,-151,-247
Dy,-161,-153,
Ho,,-154,-250
Er,,-152,-249
Tm,,-149,-246
Lu,,-140,-238

* * *

# Relaxed crystal structures

HfZn2Ga
Space group P4/mmm (No. 123), 4 atoms in the conventional cell
Cell: a = 3.967 Å, c = 4.093 Å
Hf ×1 at 0.5000 0.5000 0.0000
Zn ×2 at 0.5000 0.0000 0.5000
Ga ×1 at 0.0000 0.0000 0.0000
Volume 64.4 Å³ per formula unit, formation energy -155 kJ/mol

---

Hf5Zr5Ga6
Space group Amm2 (No. 38), 32 atoms in the conventional cell
Cell: a = 5.712 Å, b = 13.853 Å, c = 8.027 Å
Hf ×8 at 0.7500 0.1670 0.5000
Hf ×2 at 0.5000 0.0000 0.2433
Zr ×4 at 0.5000 0.6204 0.3798
Zr ×2 at 0.0000 0.0000 0.7567
Zr ×4 at 0.0000 0.8799 0.1203
Ga ×2 at 0.5000 0.0000 0.6050
Ga ×4 at 0.5000 0.8031 0.1976
Ga ×2 at 0.0000 0.0000 0.3945
Ga ×4 at 0.0000 0.1974 0.8024
Volume 317.6 Å³ per formula unit, formation energy -863 kJ/mol

---

Hg3Ga
Space group P6_3/mmc (No. 194), 8 atoms in the conventional cell
Cell: a = 6.593 Å, c = 4.706 Å
Ga ×2 at 0.6667 0.3333 0.2500
Hg ×6 at 0.3370 0.1685 0.7500
Volume 88.6 Å³ per formula unit, formation energy 21 kJ/mol

* * *

# Isostructural Z3Ga, Z = Ce, Pr, Pm and Sm, Pm-3m (No. 221) (±0.05 eV/atom)

compound,a (Å),volume per formula unit (Å³),shortest distance from Z (Å),energy of formation (eV/atom)
Ce3Ga,4.738,106.3,3.35,-0.311
Pr3Ga,4.778,109.1,3.38,-0.317
Pm3Ga,4.729,105.8,3.34,-0.323
Sm3Ga,4.714,104.8,3.33,-0.329

* * *

# A4XGa12, space group Im-3m: lattice parameter a in Å (±0.7%)

| A \ X | Ni | Pd | Pt |
| --- | --- | --- | --- |
| Tb |  | 8.54 | 8.53 |
| Dy | 8.48 | 8.52 | 8.52 |
| Ho | 8.46 | 8.51 | 8.50 |
| Er | 8.44 | 8.48 | 8.48 |
| Lu | 8.39 | 8.44 |  |